Mixtures of solids and their lowest-energy products at 0 K (calculated, from a machine-learned potential)

AcBr3 + Ho: no products of lower energy found
BaO + W: no products of lower energy found
BaCl2 + SbCl3: no products of lower energy found
BeSe + Tb2Se3: no products of lower energy found
ReSe2 + Er2Se3: no products of lower energy found
GeS + Be = Ge + BeS   -48 ± 2 kcal/mol